Bond lengths by coordination number (computed)

{"bond": "K–N", "neighbours": "2", "average length, median (Å)": "2.77", "average length, middle 80% (Å)": "2.73–2.80", "crystals": "4", "example": "K3N"}
{"bond": "K–N", "neighbours": "3", "average length, median (Å)": "2.79", "average length, middle 80% (Å)": "2.62–2.93", "crystals": "15", "example": "KPbN"}
{"bond": "K–N", "neighbours": "4", "average length, median (Å)": "2.91", "average length, middle 80% (Å)": "2.78–2.97", "crystals": "20", "example": "KCuN"}
{"bond": "K–N", "neighbours": "5", "average length, median (Å)": "2.92", "average length, middle 80% (Å)": "2.85–2.95", "crystals": "6", "example": "K15W7N19"}
{"bond": "K–N", "neighbours": "6", "average length, median (Å)": "2.87", "average length, middle 80% (Å)": "2.79–3.02", "crystals": "53", "example": "K2PdC4N4"}
{"bond": "K–N", "neighbours": "7", "average length, median (Å)": "3.02", "average length, middle 80% (Å)": "2.85–3.13", "crystals": "5", "example": "K3CrC5N6O"}
{"bond": "K–N", "neighbours": "8", "average length, median (Å)": "3.04", "average length, middle 80% (Å)": "2.91–3.16", "crystals": "14", "example": "KLiC4N6"}
{"bond": "K–N", "neighbours": "10", "average length, median (Å)": "2.91", "average length, middle 80% (Å)": "2.82–3.16", "crystals": "4", "example": "KN2"}


KNO2 polymorphs (±0.6 kcal/mol)

1) Cm, 71.5 Å³ per formula unit, relative energy 0.0 kcal/mol; a = 7.164 Å, b = 5.748 Å, c = 4.014 Å, β = 120.1 °
   K (0.489, 0.500, 0.974): 6 O at 2.73–2.84 Å
   N (0.019, 0.500, 0.529): 2 O at 1.26 Å
   O (0.912, 0.315, 0.401): 1 N at 1.26 Å, 3 K at 2.73–2.84 Å
2) Imm2, 71.8 Å³ per formula unit, relative energy 0.0 kcal/mol; a = 4.009 Å, b = 5.766 Å, c = 6.216 Å
   K (0.500, 0.000, 0.471): 6 O at 2.75–2.84 Å
   N (0.500, 0.000, 0.003): 2 O at 1.26 Å
   O (0.500, 0.184, 0.894): 1 N at 1.26 Å, 3 K at 2.75–2.84 Å
3) P2_1/c, 69.4 Å³ per formula unit, relative energy 0.0 kcal/mol; a = 4.396 Å, b = 9.556 Å, c = 6.953 Å, β = 108.2 °
   K (0.586, 0.141, 0.289): 7 O at 2.73–3.49 Å
   N (0.072, 0.412, 0.316): 2 O at 1.26 Å
   O (0.791, 0.412, 0.196): 1 N at 1.26 Å, 4 K at 2.73–3.49 Å
   O (0.159, 0.300, 0.413): 1 N at 1.26 Å, 3 K at 2.75–2.84 Å
4) Cm, 71.1 Å³ per formula unit, relative energy 0.0 kcal/mol; a = 6.996 Å, b = 5.723 Å, c = 4.033 Å, β = 118.2 °
   K (0.990, 0.000, 0.969): 6 O at 2.73–2.83 Å
   N (0.516, 0.000, 0.538): 2 O at 1.26 Å
   O (0.413, 0.815, 0.399): 1 N at 1.26 Å, 3 K at 2.73–2.83 Å


Solid-state reactions, energies at 0 K

2 K3N + 3 ZnI2 = 6 KI + Zn3N2
Formation energies (kJ/mol): K3N 186.0; ZnI2 −217.1; KI −328.7; Zn3N2 −23.1.
ΔE = 6×(−328.7) + 1×(−23.1) − 2×(186.0) − 3×(−217.1) ≈ −1716 ± 60 kJ/mol

2 Y2O3 + 3 HfTe2 = 2 Y2Te3 + 3 HfO2
Formation energies (kJ/mol): Y2O3 −1923.92; HfTe2 −286.63; Y2Te3 −811.76; HfO2 −1122.22.
ΔE = 2×(−811.76) + 3×(−1122.22) − 2×(−1923.92) − 3×(−286.63) ≈ −282 ± 60 kJ/mol

3 BaI2 + 2 YCl3 = 3 BaCl2 + 2 YI3
Formation energies (kJ/mol): BaI2 −610.2; YCl3 −1017.9; BaCl2 −865.1; YI3 −631.4.
ΔE = 3×(−865.1) + 2×(−631.4) − 3×(−610.2) − 2×(−1017.9) ≈ 8 ± 12 kJ/mol

2 Ag2Se + HfI4 = 4 AgI + HfSe2
Formation energies (kJ/mol): Ag2Se −41; HfI4 −496; AgI −62; HfSe2 −445.
ΔE = 4×(−62) + 1×(−445) − 2×(−41) − 1×(−496) = −115 ± 30 kJ/mol

Mg3N2 + 2 NdF3 = 3 MgF2 + 2 NdN
Formation energies (kJ/mol): Mg3N2 −437.5; NdF3 −1699.1; MgF2 −1127.3; NdN −304.8.
ΔE = 3×(−1127.3) + 2×(−304.8) − 1×(−437.5) − 2×(−1699.1) ≈ −156 ± 40 kJ/mol

SrS + BaSe = SrSe + BaS
Formation energies (kJ/mol): SrS −479.6; BaSe −462.1; SrSe −459.5; BaS −473.4.
ΔE = 1×(−459.5) + 1×(−473.4) − 1×(−479.6) − 1×(−462.1) ≈ 9 ± 12 kJ/mol

2 AgF + ZnTe = Ag2Te + ZnF2
Formation energies (kJ/mol): AgF −204.1; ZnTe −117.2; Ag2Te −32.9; ZnF2 −772.5.
ΔE = 1×(−32.9) + 1×(−772.5) − 2×(−204.1) − 1×(−117.2) ≈ −280 ± 17 kJ/mol

2 YBr3 + La2Te3 = Y2Te3 + 2 LaBr3
Formation energies (kJ/mol): YBr3 −834.0076; La2Te3 −882.2136; Y2Te3 −811.7649; LaBr3 −884.9789.
ΔE = 1×(−811.7649) + 2×(−884.9789) − 2×(−834.0076) − 1×(−882.2136) ≈ −31 ± 40 kJ/mol


Crystal structure (±3 kJ/mol per atom)

### K2NaO2
Space group P-1 (No. 2), 5 atoms in the conventional cell
Cell: a = 3.137 Å, b = 3.964 Å, c = 12.041 Å, α = 95.81 °, β = 92.13 °, γ = 90.00 °
K ×2 at 0.4695 0.9343 0.7864
Na ×1 at 0.5000 0.5000 0.0000
O ×2 at 0.0213 0.5460 0.1493
Volume 148.9 Å³ per formula unit, formation energy −468 kJ/mol


KNaMg6O7 polymorphs (±2 kcal/mol)

a) P4mm, 190.4 Å³ per formula unit, relative energy 68.2 kcal/mol; a = 4.196 Å, c = 10.812 Å
   K: 5 O at 2.48–2.97 Å
   Na: 4 O at 2.17 Å
   Mg: 4 to 6 O at 1.84–2.52 Å
   O: 1 to 6 Mg at 1.84–2.52 Å, 0 to 2 K at 2.48–2.97 Å, 0 to 2 Na at 2.17 Å
b) P4mm, 189.1 Å³ per formula unit, relative energy 78.3 kcal/mol; a = 4.185 Å, c = 10.796 Å
   K: 6 O at 2.52–3.43 Å
   Na: 6 O at 2.10–2.39 Å
   Mg: 4 to 5 O at 1.96–2.15 Å
   O: 3 to 5 Mg at 1.96–2.15 Å, 0 to 2 Na at 2.10–2.39 Å, 0 to 2 K at 2.52–3.43 Å
c) P4mm, 167.9 Å³ per formula unit, relative energy 46.2 kcal/mol; a = 4.544 Å, c = 8.131 Å
   K: 5 O at 2.29–2.32 Å
   Na: 5 O at 2.05–2.28 Å
   Mg: 4 to 6 O at 1.89–2.28 Å
   O: 0 to 2 Na at 2.05–2.28 Å, 4 to 6 Mg at 1.89–2.28 Å, 0 to 2 K at 2.29–2.32 Å
d) Cm, 223.8 Å³ per formula unit, relative energy 0.0 kcal/mol; a = 8.308 Å, b = 8.183 Å, c = 6.590 Å, β = 92.6 °
   K: 5 O at 2.54–3.09 Å
   Na: 4 O at 2.19–2.31 Å
   Mg: 3 to 4 O at 1.82–2.10 Å
   O: 2 to 4 Mg at 1.82–2.10 Å, 0 to 2 K at 2.54–3.09 Å, 0 to 1 Na at 2.19–2.31 Å


Crystal structures (±3 kJ/mol per atom)

KNaSnW3Si5O13
Space group P-1 (No. 2), 48 atoms in the conventional cell
Cell: a = 9.348 Å, b = 9.463 Å, c = 9.710 Å, α = 114.90 °, β = 94.97 °, γ = 101.14 °
K ×2 at 0.9442 0.6512 0.7227; neighbours 5 O at 2.55–3.54 Å
Na ×2 at 0.9463 0.0773 0.8587; neighbours 4 O at 2.27–2.53 Å
Si ×2 at 0.7619 0.1257 0.3275; neighbours 4 O at 1.59–1.67 Å
Si ×2 at 0.2660 0.6921 0.8870; neighbours 4 O at 1.61–1.64 Å
Si ×2 at 0.4990 0.1893 0.8289; neighbours 4 O at 1.60–1.63 Å
Si ×2 at 0.7818 0.2370 0.6744; neighbours 4 O at 1.60–1.69 Å
Si ×2 at 0.2371 0.3360 0.7988; neighbours 4 O at 1.59–1.65 Å
Sn ×1 at 0.0000 0.0000 0.5000; neighbours 6 O at 2.01–2.09 Å
Sn ×1 at 0.0000 0.5000 0.0000; neighbours 6 O at 2.00–2.07 Å
W ×2 at 0.5944 0.6679 0.7165; neighbours 4 W at 2.38–4.02 Å
W ×2 at 0.4042 0.5998 0.4888; neighbours 1 O at 2.18 Å, 5 W at 2.48–2.90 Å
W ×2 at 0.6744 0.6611 0.4880; neighbours 2 O at 2.27–2.63 Å, 3 W at 2.38–2.55 Å
O ×2 at 0.6257 0.2022 0.7294; neighbours 2 Si at 1.61 Å
O ×2 at 0.3983 0.3155 0.8538; neighbours 2 Si at 1.61–1.63 Å
O ×2 at 0.2311 0.7714 0.7712; neighbours 2 Si at 1.63 Å, 1 K at 2.62 Å
O ×2 at 0.8265 0.7911 0.3852; neighbours 1 Si at 1.65 Å, 1 Sn at 2.09 Å, 1 W at 2.27 Å
O ×2 at 0.1152 0.5874 0.2145; neighbours 1 Si at 1.60 Å, 1 Sn at 2.00 Å, 1 K at 2.55 Å
O ×2 at 0.8634 0.0948 0.6415; neighbours 1 Si at 1.60 Å, 1 Sn at 2.01 Å, 1 Na at 2.27 Å
O ×2 at 0.1272 0.3382 0.9158; neighbours 1 Si at 1.59 Å, 1 Sn at 2.06 Å, 1 Na at 2.52 Å
O ×2 at 0.9148 0.0747 0.3428; neighbours 1 Si at 1.61 Å, 1 Sn at 2.09 Å, 1 Na at 2.53 Å, 1 K at 3.01 Å
O ×2 at 0.1292 0.6899 0.9760; neighbours 1 Si at 1.61 Å, 1 Sn at 2.07 Å, 1 Na at 2.40 Å, 1 K at 2.73 Å
O ×2 at 0.3872 0.0140 0.7432; neighbours 2 Si at 1.59 Å
O ×2 at 0.5758 0.2124 0.9966; neighbours 2 Si at 1.62 Å
O ×2 at 0.7418 0.2446 0.5053; neighbours 2 Si at 1.67–1.69 Å, 1 W at 2.18 Å, 1 K at 3.54 Å
O ×2 at 0.2688 0.5062 0.7862; neighbours 2 Si at 1.62–1.64 Å, 1 W at 2.63 Å
Volume 375.4 Å³ per formula unit, formation energy -4673 kJ/mol

K3NaTi2Si3O12
Space group R-3c (No. 167), 126 atoms in the conventional cell
Cell: a = 9.092 Å, c = 21.376 Å
K ×18 at 0.6571 0.0000 0.2500; neighbours 10 O at 2.52–3.08 Å, 2 Si at 2.93 Å
Na ×6 at 0.3333 0.6667 0.1667; neighbours 6 O at 2.43 Å
Ti ×12 at 0.3333 0.6667 0.0191; neighbours 6 O at 1.90–2.06 Å
Si ×18 at 0.2977 0.0000 0.2500; neighbours 4 O at 1.62–1.65 Å, 2 K at 2.93 Å
O ×36 at 0.5223 0.6802 0.9758; neighbours 1 Si at 1.65 Å, 1 Ti at 1.90 Å, 3 K at 2.66–3.08 Å
O ×36 at 0.3473 0.4997 0.0805; neighbours 1 Si at 1.62 Å, 1 Ti at 2.06 Å, 1 Na at 2.43 Å, 2 K at 2.52–2.66 Å
Volume 255.0 Å³ per formula unit, formation energy -5886 kJ/mol

KNaSmTaO5
Space group P4/nmm (No. 129), 18 atoms in the conventional cell, origin choice 2
Cell: a = 5.672 Å, c = 8.197 Å
K ×2 at 0.7500 0.2500 0.0000; neighbours 12 O at 2.85–3.38 Å
Na ×2 at 0.7500 0.7500 0.2409; neighbours 5 O at 2.26 Å
Sm ×2 at 0.7500 0.2500 0.5000; neighbours 8 O at 2.44 Å
Ta ×2 at 0.2500 0.2500 0.2599; neighbours 5 O at 1.84–1.95 Å
O ×2 at 0.2500 0.2500 0.0353; neighbours 1 Ta at 1.84 Å, 1 Na at 2.26 Å, 4 K at 2.85 Å
O ×8 at 0.0183 0.0183 0.3314; neighbours 1 Ta at 1.95 Å, 1 Na at 2.28 Å, 2 Sm at 2.44 Å, 2 K at 3.38 Å
Volume 131.8 Å³ per formula unit, formation energy -2613 kJ/mol

K5Na3Ta8O24
Space group P4/mmm (No. 123), 40 atoms in the conventional cell
Cell: a = 7.922 Å, c = 7.920 Å
K ×1 at 0.0000 0.0000 0.0000; neighbours 12 O at 2.79–2.82 Å
K ×2 at 0.5000 0.0000 0.0000; neighbours 12 O at 2.80–2.83 Å
K ×1 at 0.5000 0.5000 0.0000; neighbours 12 O at 2.81–2.83 Å
K ×1 at 0.5000 0.5000 0.5000; neighbours 12 O at 2.79–2.82 Å
Na ×1 at 0.0000 0.0000 0.5000; neighbours 12 O at 2.78 Å
Na ×2 at 0.5000 0.0000 0.5000; neighbours 12 O at 2.77–2.80 Å
Ta ×8 at 0.7505 0.7505 0.7484; neighbours 6 O at 1.97–1.99 Å
O ×8 at 0.7507 0.0000 0.7462; neighbours 2 Ta at 1.98 Å, 2 Na at 2.78 Å, 2 K at 2.82 Å
O ×8 at 0.7518 0.5000 0.7472; neighbours 2 Ta at 1.98 Å, 1 Na at 2.77 Å, 3 K at 2.79–2.83 Å
O ×4 at 0.7506 0.7506 0.0000; neighbours 2 Ta at 1.99 Å, 4 K at 2.79 Å
O ×4 at 0.7515 0.7515 0.5000; neighbours 2 Ta at 1.97 Å, 3 Na at 2.78–2.80 Å, 1 K at 2.82 Å
Volume 497.0 Å³ per formula unit, formation energy -11235 kJ/mol